# Relaxed crystal structures (computed, machine-learned potential, ±0.05 eV/atom)

CoNiGe
Space group P6_3/mmc (No. 194), 6 atoms in the conventional cell
Cell: a = 3.996 Å, c = 5.019 Å
Co ×2 at 0.6667 0.3333 0.2500
Ni ×2 at 0.0000 0.0000 0.0000
Ge ×2 at 0.6667 0.3333 0.7500
Volume 34.7 Å³ per formula unit, formation energy -0.225 eV/atom

Mn2Ti3SnP6O24
Space group R3 (No. 146), 108 atoms in the conventional cell
Cell: a = 8.617 Å, c = 20.913 Å
Ti ×3 at 0.0000 0.0000 0.1432
Ti ×3 at 0.0000 0.0000 0.3538
Ti ×3 at 0.0000 0.0000 0.6434
Mn ×3 at 0.0000 0.0000 0.0057
Mn ×3 at 0.0000 0.0000 0.5014
Sn ×3 at 0.0000 0.0000 0.8563
P ×9 at 0.6325 0.6730 0.4158
P ×9 at 0.3750 0.3356 0.5825
O ×9 at 0.1878 0.1883 0.3087
O ×9 at 0.8547 0.3502 0.4119
O ×9 at 0.1386 0.4583 0.4778
O ×9 at 0.0147 0.1770 0.4201
O ×9 at 0.4743 0.3458 0.5223
O ×9 at 0.3569 0.5052 0.5912
O ×9 at 0.1877 0.1711 0.5781
O ×9 at 0.9890 0.1907 0.6903
Volume 448.3 Å³ per formula unit, formation energy -2.655 eV/atom